Relaxed crystal structures (calculated, machine-learned potential, ±0.03 eV per atom)

LaSc3B4O12
Space group C2/c (No. 15), 80 atoms in the conventional cell
Cell: a = 7.705 Å, b = 9.857 Å, c = 12.022 Å, β = 105.30 °
La ×4 at 0.5000 0.4624 0.7500; neighbours 12 O at 2.45–3.40 Å
Sc ×8 at 0.4514 0.2488 0.4741; neighbours 6 O at 2.04–2.13 Å
Sc ×4 at 0.5000 0.9257 0.7500; neighbours 6 O at 2.06–2.13 Å
B ×8 at 0.7545 0.9750 1.0000; neighbours 3 O at 1.37 Å
B ×8 at 0.2984 0.1946 0.7742; neighbours 3 O at 1.36 Å
O ×8 at 0.6632 0.2274 0.2060; neighbours 1 B at 1.38 Å, 2 Sc at 2.12 Å, 2 La at 3.13–3.40 Å
O ×8 at 0.0989 0.9076 0.4329; neighbours 1 B at 1.37 Å, 1 Sc at 2.07 Å, 1 La at 2.48 Å
O ×8 at 0.2965 0.0573 0.7578; neighbours 1 B at 1.37 Å, 1 Sc at 2.06 Å, 1 La at 2.45 Å
O ×8 at 0.7557 0.1149 0.0071; neighbours 1 B at 1.38 Å, 2 Sc at 2.13 Å, 1 La at 3.12 Å
O ×8 at 0.4320 0.7398 0.3531; neighbours 1 B at 1.36 Å, 1 Sc at 2.04 Å, 1 La at 2.48 Å
O ×8 at 0.6099 0.0935 0.4311; neighbours 1 B at 1.38 Å, 2 Sc at 2.11–2.13 Å
Volume 220.2 Å³ per formula unit, formation energy -68.42 eV per formula unit

MgBi4Ti3O12
Space group C2/m (No. 12), 40 atoms in the conventional cell
Cell: a = 5.545 Å, b = 5.512 Å, c = 17.666 Å, β = 95.34 °
Mg ×2 at 0.5000 0.5000 0.0000; neighbours 4 O at 1.95 Å
Ti ×2 at 0.0000 0.5000 0.0000; neighbours 6 O at 1.95–2.01 Å
Ti ×4 at 0.8177 0.5000 0.7223; neighbours 5 O at 1.70–2.06 Å
Bi ×4 at 0.2712 0.5000 0.5676; neighbours 4 O at 2.28 Å
Bi ×4 at 0.2916 0.5000 0.8333; neighbours 5 O at 2.16–2.68 Å
O ×4 at 0.0453 0.5000 0.1141; neighbours 1 Ti at 2.01 Å, 1 Bi at 2.16 Å
O ×8 at 0.0900 0.2559 0.7530; neighbours 2 Ti at 2.00–2.06 Å, 2 Bi at 2.19–2.68 Å
O ×4 at 0.2500 0.7500 0.0000; neighbours 2 Ti at 1.95 Å, 2 Mg at 1.95 Å
O ×4 at 0.0000 0.2493 0.5000; neighbours 4 Bi at 2.28 Å
O ×4 at 0.2134 0.5000 0.3746; neighbours 1 Ti at 1.70 Å
Volume 268.8 Å³ per formula unit, formation energy -41.21 eV per formula unit


Reactions of Na2O with oxides of the 3d metals (±40 kJ/mol)

| element | reaction | reaction energy per formula unit formed (kJ/mol) |
| --- | --- | --- |
| Mn | 4 MnO + 5 Na2O -> Na10Mn4O9 | -61 |
| Co | 4 CoO + 5 Na2O -> Na10Co4O9 | -210 |
| Zn | 4 ZnO + 5 Na2O -> Na10Zn4O9 | -120 |


Relaxed crystal structures (±0.03 eV/atom)

### Na10Hf8Si9S3O48
Space group P1 (No. 1), 234 atoms in the conventional cell
Cell: a = 8.988 Å, b = 15.554 Å, c = 22.711 Å, α = 90.44 °, β = 90.37 °, γ = 90.19 °
Na: neighbours 4 to 8 O at 2.22–3.04 Å
Hf: neighbours 6 O at 1.95–2.34 Å
Si: neighbours 4 O at 1.60–1.64 Å
S: neighbours 4 O at 1.45–1.48 Å
O: neighbours 0 to 1 S at 1.45–1.48 Å, 1 Hf at 1.95–2.34 Å, 0 to 3 Na at 2.22–3.04 Å, 0 to 1 Si at 1.60–1.64 Å
Volume 1058.3 Å³ per formula unit, formation energy -2.966 eV/atom

### KErMo2O8
Space group C2/c (No. 15), 48 atoms in the conventional cell
Cell: a = 10.526 Å, b = 10.165 Å, c = 7.647 Å, β = 131.06 °
K ×4 at 0.5000 0.6952 0.7500; neighbours 12 O at 2.71–3.20 Å
Er ×4 at 0.5000 0.2694 0.7500; neighbours 8 O at 2.23–2.58 Å
Mo ×8 at 0.3039 0.9973 0.7581; neighbours 6 O at 1.74–2.45 Å
O ×8 at 0.3093 0.9161 0.5621; neighbours 2 Mo at 1.74–2.45 Å, 2 K at 2.71 Å
O ×8 at 0.7696 0.1587 0.8764; neighbours 1 Mo at 1.82 Å, 2 Er at 2.34–2.58 Å, 1 K at 3.17 Å
O ×8 at 0.5256 0.1087 0.9704; neighbours 2 Mo at 1.95–2.09 Å, 1 Er at 2.23 Å, 1 K at 3.06 Å
O ×8 at 0.1241 0.9246 0.6917; neighbours 1 Mo at 1.77 Å, 1 Er at 2.27 Å, 2 K at 2.97–3.20 Å
Volume 154.2 Å³ per formula unit, formation energy -2.574 eV/atom

### Li3MnBPO7
Space group P-1 (No. 2), 26 atoms in the conventional cell
Cell: a = 4.883 Å, b = 6.580 Å, c = 8.155 Å, α = 92.17 °, β = 95.35 °, γ = 95.96 °
Li ×2 at 0.2246 0.2668 0.0959; neighbours 4 O at 1.93–2.32 Å
Li ×2 at 0.7089 0.0729 0.2615; neighbours 4 O at 1.94–2.04 Å
Li ×2 at 0.6643 0.5344 0.2280; neighbours 5 O at 1.94–2.41 Å
Mn ×2 at 0.1955 0.7639 0.3272; neighbours 6 O at 1.89–2.20 Å
B ×2 at 0.2941 0.7552 0.0506; neighbours 3 O at 1.33–1.40 Å
P ×2 at 0.2733 0.2643 0.4192; neighbours 4 O at 1.53–1.55 Å
O ×2 at 0.6282 0.2730 0.1001; neighbours 1 B at 1.33 Å, 3 Li at 1.94–1.96 Å
O ×2 at 0.0279 0.7245 0.0992; neighbours 1 B at 1.39 Å, 2 Li at 1.93–2.41 Å, 1 Mn at 1.96 Å
O ×2 at 0.4827 0.8120 0.1895; neighbours 1 B at 1.40 Å, 1 Mn at 1.89 Å, 2 Li at 1.98–2.13 Å
O ×2 at 0.5701 0.2074 0.4634; neighbours 1 P at 1.55 Å, 1 Mn at 1.96 Å, 1 Li at 2.04 Å
O ×2 at 0.8572 0.6807 0.4234; neighbours 1 P at 1.53 Å, 1 Mn at 1.93 Å, 1 Li at 1.94 Å
O ×2 at 0.1052 0.0825 0.3205; neighbours 1 P at 1.53 Å, 2 Li at 1.94–2.32 Å, 1 Mn at 2.19 Å
O ×2 at 0.2864 0.4437 0.3057; neighbours 1 P at 1.53 Å, 2 Li at 2.01–2.04 Å, 1 Mn at 2.20 Å
Volume 129.6 Å³ per formula unit, formation energy -2.506 eV/atom